# Relaxed crystal structures (computed, from a machine-learned potential, ±5 kJ/mol per atom)

### Eu2Co4Si3Ge
Space group P4mm (No. 99), 10 atoms in the conventional cell
Cell: a = 3.932 Å, c = 10.043 Å
Eu ×1; neighbours 4 Ge at 3.08 Å, 6 Si at 3.10–3.77 Å, 8 Co at 3.20–3.27 Å, 4 Eu at 3.93 Å
Eu ×1; neighbours 9 Si at 3.06–3.62 Å, 8 Co at 3.14–3.15 Å, 1 Ge at 3.73 Å, 4 Eu at 3.93 Å
Co ×2; neighbours 2 Si at 2.28 Å, 2 Ge at 2.35 Å, 4 Co at 2.78 Å, 4 Eu at 3.14–3.27 Å
Co ×2; neighbours 4 Si at 2.28 Å, 4 Co at 2.78 Å, 4 Eu at 3.15–3.20 Å
Si ×1; neighbours 4 Co at 2.29 Å, 1 Si at 2.57 Å, 5 Eu at 3.06–3.70 Å
Si ×1; neighbours 4 Co at 2.28 Å, 1 Si at 2.57 Å, 5 Eu at 3.06–3.77 Å
Si ×1; neighbours 4 Co at 2.28 Å, 1 Ge at 2.69 Å, 5 Eu at 3.10–3.62 Å
Ge ×1; neighbours 4 Co at 2.35 Å, 1 Si at 2.69 Å, 5 Eu at 3.08–3.73 Å
Volume 155.3 Å³ per formula unit, formation energy -561 kJ/mol

---

### LiGdO2
Space group Pnma (No. 62), 16 atoms in the conventional cell
Cell: a = 11.314 Å, b = 3.423 Å, c = 5.283 Å
Li ×4; neighbours 4 O at 1.89–2.18 Å
Gd ×4; neighbours 6 O at 2.23–2.43 Å
O ×4; neighbours 3 Li at 1.90–2.18 Å, 3 Gd at 2.38–2.43 Å
O ×4; neighbours 1 Li at 1.89 Å, 3 Gd at 2.23–2.26 Å
Volume 51.1 Å³ per formula unit, formation energy -1217 kJ/mol

---

### Cs2CoO3
Space group Cmce (No. 64), 48 atoms in the conventional cell
Cell: a = 5.979 Å, b = 12.402 Å, c = 13.652 Å
Cs ×8; neighbours 7 O at 3.02–3.40 Å
Cs ×8; neighbours 7 O at 3.01–3.12 Å
Co ×8; neighbours 4 O at 1.75–1.85 Å
O ×8; neighbours 1 Co at 1.75 Å, 5 Cs at 3.03–3.21 Å
O ×8; neighbours 1 Co at 1.76 Å, 5 Cs at 3.01–3.12 Å
O ×8; neighbours 2 Co at 1.85 Å, 4 Cs at 3.04–3.40 Å
Volume 126.5 Å³ per formula unit, formation energy -819 kJ/mol

---

### Pr2Ge3
Space group Imm2 (No. 44), 10 atoms in the conventional cell
Cell: a = 4.067 Å, b = 4.174 Å, c = 14.234 Å
Pr ×2; neighbours 8 Ge at 3.02–3.21 Å, 8 Pr at 4.07–4.17 Å
Pr ×2; neighbours 10 Ge at 3.12–3.34 Å, 8 Pr at 4.07–4.17 Å
Ge ×2; neighbours 1 Ge at 2.45 Å, 6 Pr at 3.02–3.21 Å
Ge ×2; neighbours 2 Ge at 2.52 Å, 6 Pr at 3.06–3.34 Å
Ge ×2; neighbours 3 Ge at 2.45–2.52 Å, 6 Pr at 3.12–3.21 Å
Volume 120.8 Å³ per formula unit, formation energy -382 kJ/mol

---

### Li2FeO3
Space group P-1 (No. 2), 12 atoms in the conventional cell
Cell: a = 2.924 Å, b = 5.889 Å, c = 6.254 Å, α = 103.03 °, β = 103.08 °, γ = 94.00 °
Li ×2; neighbours 6 O at 2.02–2.20 Å
Li ×1; neighbours 6 O at 1.99–2.14 Å
Li ×1; neighbours 6 O at 1.99–2.16 Å
Fe ×2; neighbours 6 O at 1.74–2.22 Å
O ×2; neighbours 3 Fe at 1.92–2.22 Å, 3 Li at 2.07–2.20 Å
O ×2; neighbours 1 Fe at 1.74 Å, 5 Li at 1.99–2.16 Å
O ×2; neighbours 2 Fe at 1.83–2.08 Å, 4 Li at 1.99–2.14 Å
Volume 50.7 Å³ per formula unit, formation energy -1076 kJ/mol

---

### VH3O4
Space group Cc (No. 9), 64 atoms in the conventional cell
Cell: a = 10.329 Å, b = 10.352 Å, c = 7.301 Å, β = 135.01 °
V ×4; neighbours 6 O at 1.91–1.94 Å
V ×4; neighbours 6 O at 1.96–2.00 Å
H ×4; neighbours 1 O at 0.99 Å
H ×4; neighbours 1 O at 0.99 Å
H ×4; neighbours 1 O at 0.97 Å
H ×4; neighbours 1 O at 0.97 Å
H ×4; neighbours 1 O at 0.98 Å
H ×4; neighbours 1 O at 0.99 Å
O ×4; neighbours 1 H at 0.99 Å, 2 V at 1.91–1.99 Å
O ×4; neighbours 1 H at 0.99 Å, 2 V at 1.92–2.00 Å
O ×4; neighbours 1 H at 0.97 Å, 2 V at 1.92–1.99 Å
O ×4; neighbours 1 H at 0.97 Å, 2 V at 1.92–2.00 Å
O ×4; neighbours 1 H at 0.98 Å, 2 V at 1.96 Å
O ×4; neighbours 1 H at 0.99 Å, 2 V at 1.94 Å
O ×4; neighbours 1 O at 1.33 Å
O ×4; neighbours 1 O at 1.33 Å
Volume 69.0 Å³ per formula unit, formation energy -1087 kJ/mol

---

### Ba6Er2Ga4O15
Space group P2/c (No. 13), 54 atoms in the conventional cell
Cell: a = 7.908 Å, b = 5.936 Å, c = 18.358 Å, β = 91.32 °
Ba ×4; neighbours 10 O at 2.71–3.52 Å
Ba ×4; neighbours 10 O at 2.51–3.16 Å
Ba ×2; neighbours 8 O at 2.69–2.98 Å
Ba ×2; neighbours 10 O at 2.63–3.60 Å
Er ×4; neighbours 6 O at 2.19–2.34 Å
Ga ×4; neighbours 4 O at 1.85–1.87 Å
Ga ×4; neighbours 4 O at 1.80–1.86 Å
O ×4; neighbours 1 Ga at 1.85 Å, 1 Er at 2.26 Å, 4 Ba at 2.93–3.12 Å
O ×4; neighbours 1 Ga at 1.85 Å, 1 Er at 2.19 Å, 4 Ba at 2.71–3.06 Å
O ×4; neighbours 1 Ga at 1.83 Å, 1 Er at 2.24 Å, 4 Ba at 2.69–3.52 Å
O ×4; neighbours 1 Ga at 1.87 Å, 1 Er at 2.19 Å, 4 Ba at 2.85–3.04 Å
O ×2; neighbours 2 Ga at 1.84 Å, 4 Ba at 2.81–3.12 Å
O ×4; neighbours 1 Ga at 1.80 Å, 4 Ba at 2.51–3.60 Å
O ×4; neighbours 1 Ga at 1.86 Å, 1 Er at 2.22 Å, 4 Ba at 2.78–2.96 Å
O ×4; neighbours 1 Ga at 1.85 Å, 1 Er at 2.34 Å, 3 Ba at 2.63–3.09 Å
Volume 430.8 Å³ per formula unit, formation energy -7872 kJ/mol

---

### BaMg6Sb
Space group P1 (No. 1), 16 atoms in the conventional cell
Cell: a = 5.120 Å, b = 6.075 Å, c = 14.684 Å, α = 98.14 °, β = 94.93 °, γ = 90.66 °
Ba ×1; neighbours 2 Sb at 3.51–3.53 Å, 12 Mg at 3.51–4.27 Å, 2 Ba at 5.12 Å
Ba ×1; neighbours 2 Sb at 3.32–3.36 Å, 13 Mg at 3.48–4.25 Å, 2 Ba at 5.12 Å
Mg ×1; neighbours 1 Sb at 2.98 Å, 8 Mg at 3.05–3.27 Å, 2 Ba at 3.57–4.05 Å
Mg ×1; neighbours 8 Mg at 3.04–3.26 Å, 1 Sb at 3.15 Å, 1 Ba at 4.27 Å
Mg ×1; neighbours 2 Sb at 2.86–2.96 Å, 2 Mg at 3.08–3.19 Å, 4 Ba at 3.79–4.24 Å
Mg ×1; neighbours 7 Mg at 2.97–3.43 Å, 1 Sb at 3.16 Å, 1 Ba at 3.51 Å
Mg ×1; neighbours 9 Mg at 3.00–3.29 Å, 2 Ba at 3.72–3.76 Å
Mg ×1; neighbours 9 Mg at 3.00–3.33 Å, 2 Ba at 3.79–3.88 Å
Mg ×1; neighbours 1 Sb at 2.91 Å, 6 Mg at 3.01–3.21 Å, 2 Ba at 3.74–3.95 Å
Mg ×1; neighbours 1 Sb at 2.95 Å, 7 Mg at 2.97–3.34 Å, 1 Ba at 3.57 Å
Mg ×1; neighbours 7 Mg at 2.99–3.43 Å, 2 Sb at 3.06 Å, 2 Ba at 3.62–3.65 Å
Mg ×1; neighbours 6 Mg at 2.99–3.28 Å, 2 Sb at 3.09–3.16 Å, 2 Ba at 3.68–3.74 Å
Mg ×1; neighbours 8 Mg at 3.07–3.46 Å, 1 Sb at 3.09 Å, 2 Ba at 3.48–3.70 Å
Mg ×1; neighbours 5 Mg at 3.06–3.46 Å, 1 Sb at 3.33 Å, 4 Ba at 3.95–4.25 Å
Sb ×1; neighbours 6 Mg at 2.86–3.16 Å, 2 Ba at 3.51–3.53 Å
Sb ×1; neighbours 7 Mg at 2.98–3.33 Å, 2 Ba at 3.32–3.36 Å
Volume 225.1 Å³ per formula unit, formation energy -113 kJ/mol